Crystal structures (computed, machine-learned potential, ±0.03 eV/atom)

Na2S2O3
Space group P2_1/c (No. 14), 28 atoms in the conventional cell
Cell: a = 8.440 Å, b = 8.030 Å, c = 6.376 Å, β = 96.66 °
Na ×4; neighbours 5 O at 2.34–2.57 Å, 2 S at 2.85–2.95 Å
Na ×4; neighbours 4 O at 2.33–2.53 Å, 2 S at 2.84–3.05 Å
S ×4; neighbours 3 O at 1.47 Å, 1 S at 2.00 Å
S ×4; neighbours 1 S at 2.00 Å, 4 Na at 2.84–3.05 Å
O ×4; neighbours 1 S at 1.48 Å, 3 Na at 2.33–2.51 Å
O ×4; neighbours 1 S at 1.47 Å, 3 Na at 2.38–2.52 Å
O ×4; neighbours 1 S at 1.47 Å, 3 Na at 2.34–2.57 Å
Volume 107.3 Å³ per formula unit, formation energy -1.663 eV/atom

EuErO3
Space group R3 (No. 146), 15 atoms in the conventional cell
Cell: a = 5.619 Å, c = 8.158 Å
Eu ×3; neighbours 6 O at 2.30–2.39 Å
Er ×3; neighbours 6 O at 2.20–2.33 Å
O ×9; neighbours 2 Er at 2.20–2.33 Å, 2 Eu at 2.30–2.39 Å
Volume 74.3 Å³ per formula unit, formation energy -3.494 eV/atom
Same arrangement of atoms: CdZrO3, NdInO3, EuLuO3, YMoO3